Crystal structures (calculated, machine-learned potential, ±0.04 eV per atom)

SrNb3NO7
Space group Cm (No. 8), 48 atoms in the conventional cell
Cell: a = 20.320 Å, b = 3.799 Å, c = 8.796 Å, β = 90.53 °
Sr ×2 at 0.4809 0.5000 0.2524; neighbours 6 O at 2.55–2.66 Å
Sr ×2 at 0.0186 0.0000 0.7446; neighbours 4 O at 2.58 Å, 2 N at 2.65 Å
Nb ×2 at 0.1244 0.5000 0.0612; neighbours 6 O at 1.79–2.33 Å
Nb ×2 at 0.2388 0.0000 0.2470; neighbours 6 O at 1.77–2.33 Å
Nb ×2 at 0.1340 0.5000 0.4544; neighbours 6 O at 1.80–2.33 Å
Nb ×2 at 0.3740 0.0000 0.5637; neighbours 5 O at 1.81–2.36 Å, 1 N at 1.93 Å
Nb ×2 at 0.2671 0.5000 0.7714; neighbours 5 O at 1.81–2.30 Å, 1 N at 1.99 Å
Nb ×2 at 0.3761 0.0000 0.9371; neighbours 3 O at 1.81–2.49 Å, 3 N at 1.99–2.01 Å
N ×2 at 0.4273 0.0000 0.7459; neighbours 2 Nb at 1.93–1.99 Å, 2 Sr at 2.65 Å
N ×2 at 0.3451 0.5000 0.9097; neighbours 3 Nb at 1.99–2.01 Å
O ×2 at 0.4398 0.0000 0.0824; neighbours 1 Nb at 1.81 Å, 2 Sr at 2.55 Å
O ×2 at 0.1478 0.0000 0.0857; neighbours 3 Nb at 1.97–2.32 Å
O ×2 at 0.2951 0.0000 0.0937; neighbours 2 Nb at 1.78–2.16 Å
O ×2 at 0.2059 0.5000 0.2490; neighbours 4 Nb at 2.01–2.33 Å
O ×2 at 0.0724 0.5000 0.2428; neighbours 2 Nb at 1.92–2.23 Å, 2 Sr at 2.66 Å
O ×2 at 0.2918 0.0000 0.4085; neighbours 2 Nb at 1.77–2.15 Å
O ×2 at 0.1458 0.0000 0.4008; neighbours 3 Nb at 1.97–2.33 Å
O ×2 at 0.4357 0.0000 0.4164; neighbours 1 Nb at 1.81 Å, 2 Sr at 2.56 Å
O ×2 at 0.0631 0.5000 0.5757; neighbours 1 Nb at 1.80 Å, 2 Sr at 2.58 Å
O ×2 at 0.3463 0.5000 0.5867; neighbours 3 Nb at 1.99–2.30 Å
O ×2 at 0.2022 0.5000 0.5926; neighbours 2 Nb at 1.83–2.04 Å
O ×2 at 0.2871 0.0000 0.7399; neighbours 4 Nb at 1.96–2.49 Å
O ×2 at 0.2020 0.5000 0.9107; neighbours 2 Nb at 1.81–2.07 Å
O ×2 at 0.0620 0.5000 0.9168; neighbours 1 Nb at 1.79 Å, 2 Sr at 2.58 Å
Volume 169.7 Å³ per formula unit, formation energy -32.18 eV per formula unit

Li2UBr6
Space group P-31m (No. 162), 9 atoms in the conventional cell
Cell: a = 6.826 Å, c = 6.284 Å
Li ×2 at 0.3333 0.6667 0.5000; neighbours 6 Br at 2.73 Å
U ×1 at 0.0000 0.0000 0.5000; neighbours 6 Br at 2.77 Å
Br ×6 at 0.6620 0.6620 0.7451; neighbours 2 Li at 2.73 Å, 1 U at 2.77 Å
Volume 253.6 Å³ per formula unit, formation energy -15.40 eV per formula unit